# Relaxed crystal structure (computed, ±0.05 eV/atom)

### Er2Ni2Ga
Space group Immm (No. 71), 10 atoms in the conventional cell
Cell: a = 4.142 Å, b = 5.287 Å, c = 8.149 Å
Er ×4 at 0.5000 0.0000 0.2983; neighbours 6 Ni at 2.81–2.92 Å, 4 Ga at 3.11–3.19 Å, 7 Er at 3.29–4.14 Å
Ga ×2 at 0.5000 0.5000 0.5000; neighbours 4 Ni at 2.51 Å, 8 Er at 3.11–3.19 Å
Ni ×4 at 0.0000 0.2333 0.5000; neighbours 2 Ni at 2.47–2.82 Å, 2 Ga at 2.51 Å, 6 Er at 2.81–2.92 Å
Volume 89.2 Å³ per formula unit, formation energy -0.616 eV/atom